Fluorides of Xe (computed, machine-learned potential, ±0.7 kcal/mol per atom of the compound)

| compound | F per Xe | formation energy per Xe (kcal/mol) | formation energy per F (kcal/mol) |
| --- | --- | --- | --- |
| XeF2 | 2.00 | -36 | -18 |
| XeF3 | 3.00 | -50 | -17 |
| XeF4 | 4.00 | -63 | -16 |
| XeF6 | 6.00 | -80 | -13 |

2 XeF2 + F2 -> 2 XeF3: -27 ± 4 kcal/mol, or -13 per F
2 XeF3 + F2 → 2 XeF4: -26 ± 5 kcal/mol, or -13 per F
XeF4 + F2 -> XeF6: -17 ± 3 kcal/mol, or -9 per F

---

Bromides of Y (±3 kJ/mol per atom of the compound)

- Y2Br3: Br per Y 1.50, formation energy per Y -427 kJ/mol, formation energy per Br -284 kJ/mol
- YBr3: Br per Y 3.00, formation energy per Y -834 kJ/mol, formation energy per Br -278 kJ/mol

2 Y2Br3 + 3 Br2 -> 4 YBr3: -1630 ± 30 kJ/mol, or -272 per Br

---

Sulfides of Y (±0.7 kcal/mol per atom of the compound)

| compound | S per Y | formation energy per Y (kcal/mol) | formation energy per S (kcal/mol) |
| --- | --- | --- | --- |
| YS | 1.00 | -105 | -105 |
| Y5S7 | 1.40 | -134 | -96 |
| Y2S3 | 1.50 | -140 | -94 |
| YS2 | 2.00 | -140 | -70 |

2 Y5S7 + S -> 5 Y2S3: -67 ± 20 kcal/mol, or -67 per S

---

Tellurides of Y

compound  Te per Y  formation energy per Y (kcal/mol)  formation energy per Te (kcal/mol)
Y8Te3     0.38      -28                                -75
YTe       1.00      -71                                -71
Y2Te3     1.50      -97                                -65
YTe3      3.00      -101                               -34

Y8Te3 + 5 Te → 8 YTe: -343 ± 14 kcal/mol, or -69 per Te
2 YTe + Te -> Y2Te3: -52 ± 4 kcal/mol, or -52 per Te
Y2Te3 + 3 Te -> 2 YTe3: -8 ± 7 kcal/mol, or -3 per Te

---

Sulfides of Yb (±3 kJ/mol per atom of the compound)

| compound | S per Yb | formation energy per Yb (kJ/mol) | formation energy per S (kJ/mol) |
| --- | --- | --- | --- |
| YbS | 1.00 | −460 | −460 |
| Yb2S3 | 1.50 | −493 | −329 |
| Yb4S7 | 1.75 | −493 | −282 |

2 YbS + S -> Yb2S3: −66 ± 16 kJ/mol, or −66 per S

---

Hydrides of Yb (±5 kJ/mol per atom of the compound)

compound  H per Yb  formation energy per Yb (kJ/mol)  formation energy per H (kJ/mol)
YbH2      2.00      −167                              −84
YbH3      3.00      −169                              −56

2 YbH2 + H2 -> 2 YbH3: −3 ± 40 kJ/mol, or −2 per H